Relaxed crystal structures (computed, machine-learned potential, ±0.05 eV per atom)

### MgB2H8
Space group P-4n2 (No. 118), 22 atoms in the conventional cell
Cell: a = 5.516 Å, c = 5.892 Å
Mg ×2; neighbours 8 H at 2.02–2.09 Å, 4 B at 2.44 Å
B ×4; neighbours 4 H at 1.21 Å, 2 Mg at 2.44 Å
H ×8; neighbours 1 B at 1.21 Å, 1 Mg at 2.09 Å
H ×8; neighbours 1 B at 1.22 Å, 1 Mg at 2.02 Å
Volume 89.6 Å³ per formula unit, formation energy −2.55 eV per formula unit

### WAl5
Space group P6_322 (No. 182), 12 atoms in the conventional cell
Cell: a = 4.878 Å, c = 8.837 Å
Al ×2; neighbours 9 Al at 2.76–2.82 Å, 3 W at 2.82 Å
Al ×2; neighbours 9 Al at 2.74–2.82 Å, 3 W at 2.82 Å
Al ×6; neighbours 10 Al at 2.74–2.85 Å, 2 W at 2.74 Å
W ×2; neighbours 12 Al at 2.74–2.82 Å
Volume 91.1 Å³ per formula unit, formation energy −0.94 eV per formula unit

### Sr4MgFe2S2O6
Space group Amm2 (No. 38), 30 atoms in the conventional cell
Cell: a = 3.806 Å, b = 3.878 Å, c = 32.912 Å
Sr ×2; neighbours 6 S at 2.92–2.97 Å
Sr ×2; neighbours 4 O at 2.57 Å, 4 S at 3.04 Å
Sr ×2; neighbours 9 O at 2.32–3.20 Å
Sr ×2; neighbours 9 O at 2.59–2.74 Å
Mg ×2; neighbours 5 O at 1.99–2.01 Å
Fe ×2; neighbours 4 O at 2.04 Å, 1 S at 2.24 Å
Fe ×2; neighbours 5 O at 1.92–1.95 Å
S ×2; neighbours 1 Fe at 2.24 Å, 4 Sr at 2.97 Å
S ×2; neighbours 6 Sr at 2.92–3.04 Å
O ×2; neighbours 2 Mg at 2.01 Å, 2 Fe at 2.04 Å, 2 Sr at 3.12 Å
O ×2; neighbours 2 Mg at 2.00 Å, 2 Fe at 2.05 Å, 2 Sr at 3.20 Å
O ×2; neighbours 2 Fe at 1.92 Å, 4 Sr at 2.57–2.72 Å
O ×2; neighbours 2 Fe at 1.95 Å, 4 Sr at 2.57–2.66 Å
O ×2; neighbours 1 Mg at 1.99 Å, 5 Sr at 2.59–2.72 Å
O ×2; neighbours 1 Fe at 1.94 Å, 5 Sr at 2.32–2.74 Å
Volume 242.9 Å³ per formula unit, formation energy −36.48 eV per formula unit

### LaGdCu4Sn4
Space group P4mm (No. 99), 10 atoms in the conventional cell
Cell: a = 4.395 Å, c = 10.583 Å
La ×1; neighbours 9 Sn at 3.35–3.93 Å, 9 Cu at 3.36–4.18 Å, 4 La at 4.40 Å
Gd ×1; neighbours 8 Cu at 3.31–3.38 Å, 9 Sn at 3.31–3.83 Å, 4 Gd at 4.40 Å
Cu ×1; neighbours 5 Sn at 2.52–2.65 Å, 4 La at 3.36 Å
Cu ×1; neighbours 5 Sn at 2.47–2.62 Å, 4 Gd at 3.38 Å, 1 La at 4.18 Å
Cu ×2; neighbours 4 Sn at 2.57 Å, 4 Cu at 3.11 Å, 2 Gd at 3.31 Å, 2 La at 3.40 Å
Sn ×1; neighbours 5 Cu at 2.52–2.58 Å, 4 La at 3.35 Å, 1 Gd at 3.83 Å
Sn ×1; neighbours 5 Cu at 2.47–2.57 Å, 4 Gd at 3.31 Å, 1 La at 3.93 Å
Sn ×2; neighbours 4 Cu at 2.62–2.65 Å, 4 Sn at 3.11 Å, 2 Gd at 3.52 Å, 2 La at 3.53 Å
Volume 204.5 Å³ per formula unit, formation energy −5.23 eV per formula unit

### Ge12As11I4
Space group Pm-3n (No. 223), 54 atoms in the conventional cell
Cell: a = 10.925 Å
Ge ×24; neighbours 3 As at 2.52–2.55 Å, 1 Ge at 2.59 Å
As ×16; neighbours 1 As at 2.44 Å, 3 Ge at 2.55 Å
As ×6; neighbours 4 Ge at 2.52 Å
I ×6
I ×2
Volume 651.9 Å³ per formula unit, formation energy 0.18 eV per formula unit

### Ba3InB9O18
Space group P6_3/m (No. 176), 62 atoms in the conventional cell
Cell: a = 7.129 Å, c = 16.329 Å
Ba ×4; neighbours 12 O at 2.68–3.63 Å
Ba ×2; neighbours 12 O at 2.71–3.26 Å
In ×2; neighbours 6 O at 2.15 Å
B ×12; neighbours 3 O at 1.32–1.40 Å
B ×6; neighbours 3 O at 1.32–1.40 Å
O ×6; neighbours 2 B at 1.40 Å, 1 Ba at 2.85 Å
O ×12; neighbours 2 B at 1.40 Å, 2 Ba at 2.94–3.63 Å
O ×6; neighbours 1 B at 1.32 Å, 3 Ba at 2.68–2.71 Å
O ×12; neighbours 1 B at 1.32 Å, 1 In at 2.15 Å, 2 Ba at 2.90–3.26 Å
Volume 359.3 Å³ per formula unit, formation energy −89.37 eV per formula unit

### K2CuF4
Space group Cmce (No. 64), 28 atoms in the conventional cell
Cell: a = 12.653 Å, b = 5.810 Å, c = 5.808 Å
K ×8; neighbours 9 F at 2.59–2.91 Å
Cu ×4; neighbours 6 F at 1.89–2.21 Å
F ×8; neighbours 2 Cu at 1.89–2.21 Å, 4 K at 2.74 Å
F ×8; neighbours 1 Cu at 1.94 Å, 5 K at 2.59–2.91 Å
Volume 106.7 Å³ per formula unit, formation energy −18.00 eV per formula unit

### Mn3P2O8
Space group P2_1/c (No. 14), 26 atoms in the conventional cell
Cell: a = 6.140 Å, b = 4.867 Å, c = 10.537 Å, β = 90.70 °
Mn ×2; neighbours 6 O at 2.17–2.21 Å
Mn ×4; neighbours 6 O at 2.09–2.38 Å
P ×4; neighbours 4 O at 1.53–1.57 Å
O ×4; neighbours 1 P at 1.53 Å, 2 Mn at 2.09–2.20 Å
O ×4; neighbours 1 P at 1.53 Å, 2 Mn at 2.13–2.21 Å
O ×4; neighbours 1 P at 1.53 Å, 2 Mn at 2.17–2.21 Å
O ×4; neighbours 1 P at 1.57 Å, 3 Mn at 2.18–2.38 Å
Volume 157.4 Å³ per formula unit, formation energy −32.46 eV per formula unit